Relaxed crystal structures (calculated, machine-learned potential, ±3 kJ/mol per atom)

### Sm2SCl4
Space group C2/c (No. 15), 28 atoms in the conventional cell
Cell: a = 15.061 Å, b = 6.376 Å, c = 6.994 Å, β = 98.14 °
Sm ×8 at 0.8928 0.7911 0.9221
S ×4 at 0.5000 0.4337 0.2500
Cl ×8 at 0.9118 0.3909 0.0733
Cl ×8 at 0.7791 0.9189 0.1812
Volume 166.2 Å³ per formula unit, formation energy −1746 kJ/mol

### Li3Co2P3O12
Space group P2_1/c (No. 14), 80 atoms in the conventional cell
Cell: a = 8.597 Å, b = 8.619 Å, c = 14.575 Å, β = 125.53 °
Li ×4 at 0.3462 0.9332 0.2874
Li ×4 at 0.0342 0.2310 0.8180
Li ×4 at 0.3845 0.2669 0.1880
Co ×4 at 0.6377 0.4614 0.3959
Co ×4 at 0.1380 0.5422 0.8915
P ×4 at 0.5437 0.7545 0.4984
P ×4 at 0.2546 0.6076 0.1498
P ×4 at 0.9594 0.9001 0.8518
O ×4 at 0.6193 0.1317 0.5757
O ×4 at 0.4896 0.3484 0.4301
O ×4 at 0.2327 0.0969 0.1627
O ×4 at 0.9056 0.4043 0.8353
O ×4 at 0.5644 0.6626 0.4152
O ×4 at 0.1772 0.5800 0.0259
O ×4 at 0.3404 0.7720 0.1844
O ×4 at 0.9364 0.0265 0.7696
O ×4 at 0.7345 0.8383 0.5787
O ×4 at 0.9913 0.7416 0.8207
O ×4 at 0.1229 0.9465 0.9709
O ×4 at 0.4117 0.4849 0.2192
Volume 219.7 Å³ per formula unit, formation energy −4284 kJ/mol

### CuErW2O8
Space group P-1 (No. 2), 12 atoms in the conventional cell
Cell: a = 4.987 Å, b = 5.948 Å, c = 6.035 Å, α = 109.97 °, β = 113.54 °, γ = 91.37 °
Er ×1 at 0.0000 0.0000 0.5000
Cu ×1 at 0.5000 0.5000 0.5000
W ×2 at 0.2456 0.6737 0.9834
O ×2 at 0.5100 0.9347 0.2380
O ×2 at 0.0114 0.7917 0.7578
O ×2 at 0.5433 0.4778 0.2025
O ×2 at 0.9683 0.3294 0.8065
Volume 151.6 Å³ per formula unit, formation energy −2817 kJ/mol

### CaCo2O4
Space group Cm (No. 8), 112 atoms in the conventional cell
Cell: a = 11.008 Å, b = 5.832 Å, c = 19.842 Å, β = 104.09 °
Ca ×2 at 0.3056 0.0000 0.0303
Ca ×2 at 0.3806 0.5000 0.1284
Ca ×2 at 0.5690 0.5000 0.3155
Ca ×2 at 0.6133 0.0000 0.3585
Ca ×2 at 0.3885 0.0000 0.6226
Ca ×2 at 0.5016 0.0000 0.4895
Ca ×2 at 0.6488 0.5000 0.8798
Ca ×2 at 0.7759 0.5000 0.7531
Co ×4 at 0.1210 0.7455 0.1266
Co ×2 at 0.2371 0.5000 0.2436
Co ×2 at 0.3529 0.5000 0.5306
Co ×4 at 0.3567 0.2532 0.3700
Co ×2 at 0.2494 0.0000 0.2443
Co ×2 at 0.6268 0.0000 0.7886
Co ×4 at 0.6360 0.7532 0.6249
Co ×2 at 0.6433 0.5000 0.4678
Co ×4 at 0.9074 0.7579 0.8759
Co ×2 at 0.4193 0.5000 0.7152
Co ×2 at 0.0099 0.0000 0.0009
Co ×2 at 0.5253 0.0000 0.9996
O ×4 at 0.4652 0.7537 0.0546
O ×2 at 0.5844 0.5000 0.1848
O ×2 at 0.1538 0.0000 0.0754
O ×2 at 0.5826 0.0000 0.1791
O ×4 at 0.2041 0.7508 0.2995
O ×4 at 0.2802 0.7460 0.1901
O ×2 at 0.3138 0.5000 0.4270
O ×2 at 0.1695 0.5000 0.0728
O ×2 at 0.3816 0.5000 0.3141
O ×4 at 0.4651 0.2643 0.5628
O ×2 at 0.2952 0.0000 0.4218
O ×4 at 0.5393 0.2719 0.4157
O ×2 at 0.5910 0.0000 0.6882
O ×2 at 0.3985 0.0000 0.3157
O ×2 at 0.7013 0.0000 0.5581
O ×2 at 0.5713 0.5000 0.6866
O ×4 at 0.7346 0.7631 0.8237
O ×4 at 0.8095 0.7665 0.6801
O ×2 at 0.8701 0.5000 0.9299
O ×2 at 0.6833 0.5000 0.5617
O ×2 at 0.4748 0.0000 0.8236
O ×2 at 0.8665 0.0000 0.9290
O ×4 at 0.5644 0.7405 0.9490
O ×2 at 0.4498 0.5000 0.8182
Volume 77.2 Å³ per formula unit, formation energy −1174 kJ/mol